Relaxed crystal structures (computed, ±0.05 eV per atom)

### LaAg
Space group Pm-3m (No. 221), 2 atoms in the conventional cell
Cell: a = 3.790 Å
La ×1 at 0.0000 0.0000 0.0000
Ag ×1 at 0.5000 0.5000 0.5000
Volume 54.4 Å³ per formula unit, formation energy -0.41 eV per formula unit
Same arrangement of atoms: MnZn, LuZn, DyTl, TmAu

---

### Mg3La4Ag10
Space group Cmce (No. 64), 68 atoms in the conventional cell
Cell: a = 14.190 Å, b = 10.277 Å, c = 10.365 Å
La ×8 at 0.7026 0.5000 0.5000
La ×8 at 0.5000 0.6979 0.2975
Mg ×8 at 0.2500 0.7347 0.2500
Mg ×4 at 0.5000 0.0000 0.5000
Ag ×8 at 0.5000 0.9033 0.0953
Ag ×16 at 0.8629 0.4653 0.2964
Ag ×16 at 0.6352 0.2027 0.4720
Volume 377.9 Å³ per formula unit, formation energy -4.40 eV per formula unit

---

### Mg3La2Ag9
Space group C222 (No. 21), 28 atoms in the conventional cell
Cell: a = 5.512 Å, b = 10.112 Å, c = 10.118 Å
La ×4 at 0.7500 0.2500 0.2528
Mg ×2 at 0.0000 0.5000 0.0000
Mg ×2 at 0.5000 0.0000 0.5000
Mg ×2 at 0.5000 0.5000 0.0000
Ag ×4 at 0.7500 0.2500 0.5577
Ag ×4 at 0.2500 0.2500 0.0545
Ag ×8 at 0.7498 0.0561 0.7513
Ag ×2 at 0.5000 0.5000 0.5000
Volume 282.0 Å³ per formula unit, formation energy -3.23 eV per formula unit

---

### MgLaAg2
Space group Fm-3m (No. 225), 16 atoms in the conventional cell
Cell: a = 7.192 Å
La ×4 at 0.5000 0.5000 0.5000
Mg ×4 at 0.0000 0.0000 0.0000
Ag ×8 at 0.2500 0.7500 0.2500
Volume 93.0 Å³ per formula unit, formation energy -0.94 eV per formula unit
Same arrangement of atoms: LuScRh2, TmPaOs2

---

### Ag2MgLa2Ti2O8
Space group C2 (No. 5), 30 atoms in the conventional cell
Cell: a = 5.502 Å, b = 5.500 Å, c = 15.844 Å, β = 90.70 °
La ×4 at 0.0041 0.0520 0.1148
Mg ×2 at 0.5000 0.0520 0.0000
Ti ×4 at 0.4909 0.0519 0.7538
Ag ×4 at 0.7620 0.0374 0.4710
O ×4 at 0.4842 0.0517 0.6502
O ×4 at 0.7500 0.3021 0.0000
O ×4 at 0.7428 0.3021 0.7964
O ×4 at 0.7428 0.8019 0.7964
Volume 239.7 Å³ per formula unit, formation energy -39.02 eV per formula unit

---

### Ag2MgLa2Ti2O8
Space group Imm2 (No. 44), 30 atoms in the conventional cell
Cell: a = 3.737 Å, b = 29.270 Å, c = 3.737 Å
La ×4 at 0.5000 0.7994 0.9815
Mg ×2 at 0.0000 0.0000 0.3896
Ti ×4 at 0.0000 0.1269 0.4812
Ag ×4 at 0.5000 0.9551 0.9125
O ×4 at 0.0000 0.0665 0.4871
O ×4 at 0.0000 0.2175 0.4814
O ×4 at 0.0000 0.1435 0.9818
O ×4 at 0.5000 0.1434 0.4820
Volume 204.4 Å³ per formula unit, formation energy -41.91 eV per formula unit

---

### Ag2MgLa2Ti3O10
Space group P1 (No. 1), 18 atoms in the conventional cell
Cell: a = 3.708 Å, b = 3.719 Å, c = 19.615 Å, α = 93.94 °, β = 95.00 °, γ = 90.00 °
La ×1 at 0.2514 0.8569 0.1800
La ×1 at 0.5879 0.2284 0.8219
Mg ×1 at 0.6875 0.3063 0.0387
Ti ×1 at 0.8034 0.3977 0.2926
Ti ×1 at 0.0358 0.6879 0.7094
Ti ×1 at 0.1527 0.7790 0.9628
Ag ×1 at 0.3768 0.3842 0.4567
Ag ×1 at 0.9038 0.9288 0.5207
O ×1 at 0.8434 0.4282 0.3789
O ×1 at 0.9953 0.6591 0.6251
O ×1 at 0.2876 0.3853 0.2584
O ×1 at 0.7874 0.8853 0.2580
O ×1 at 0.5536 0.7015 0.7475
O ×1 at 0.0534 0.2011 0.7471
O ×1 at 0.7328 0.3419 0.1378
O ×1 at 0.1687 0.2916 0.9978
O ×1 at 0.6693 0.7919 0.9988
O ×1 at 0.1090 0.7448 0.8676
Volume 268.9 Å³ per formula unit, formation energy -50.32 eV per formula unit

---

### AgLaNb2O7
Space group I-4m2 (No. 119), 22 atoms in the conventional cell
Cell: a = 3.878 Å, c = 21.306 Å
La ×2 at 0.5000 0.0000 0.2500
Nb ×4 at 0.0000 0.5000 0.3552
Ag ×2 at 0.0000 0.0000 0.5000
O ×4 at 0.0000 0.5000 0.4386
O ×4 at 0.0000 0.0000 0.6641
O ×4 at 0.5000 0.5000 0.6652
O ×2 at 0.5000 0.0000 0.7500
Volume 160.2 Å³ per formula unit, formation energy -30.38 eV per formula unit
Same arrangement of atoms: NaLaTa2O7

* * *

Relaxed crystal structures (±0.7 kcal/mol per atom)

### AgLaNb2O7
Space group P4_2/mmc (No. 131), 22 atoms in the conventional cell
Cell: a = 3.878 Å, c = 21.306 Å
La ×2 at 0.5000 0.0000 0.0000; neighbours 12 O at 2.65–2.74 Å
Nb ×4 at 0.0000 0.5000 0.1052; neighbours 6 O at 1.78–2.24 Å
Ag ×2 at 0.0000 0.0000 0.2500; neighbours 4 O at 2.34 Å
O ×4 at 0.0000 0.0000 0.0857; neighbours 2 Nb at 1.98 Å, 2 La at 2.66 Å
O ×4 at 0.0000 0.5000 0.1886; neighbours 1 Nb at 1.78 Å, 2 Ag at 2.34 Å
O ×2 at 0.0000 0.5000 0.0000; neighbours 2 Nb at 2.24 Å, 4 La at 2.74 Å
O ×4 at 0.5000 0.5000 0.0849; neighbours 2 Nb at 1.99 Å, 2 La at 2.65 Å
Volume 160.2 Å³ per formula unit, formation energy -701 kcal/mol

---

### Ag2Ni6La7SmO24
Space group P1 (No. 1), 40 atoms in the conventional cell
Cell: a = 7.688 Å, b = 7.789 Å, c = 7.840 Å, α = 89.71 °, β = 89.95 °, γ = 89.95 °
La ×1 at 0.4996 0.2287 0.7247; neighbours 12 O at 2.43–3.25 Å
La ×1 at 0.4991 0.7270 0.7250; neighbours 12 O at 2.40–3.35 Å
La ×1 at 0.5008 0.2447 0.2275; neighbours 12 O at 2.41–3.32 Å
La ×1 at 0.4999 0.7270 0.2429; neighbours 12 O at 2.41–3.31 Å
La ×1 at 0.9994 0.7603 0.7672; neighbours 12 O at 2.38–3.21 Å
La ×1 at 0.0008 0.2685 0.2803; neighbours 12 O at 2.41–3.38 Å
La ×1 at 0.0004 0.7644 0.2765; neighbours 11 O at 2.44–3.21 Å
Sm ×1 at 0.9996 0.2896 0.7592; neighbours 10 O at 2.33–3.14 Å
Ni ×1 at 0.2486 0.5003 0.0006; neighbours 6 O at 1.87–1.99 Å
Ni ×1 at 0.2495 1.0000 0.5006; neighbours 6 O at 1.87–2.01 Å
Ni ×1 at 0.2493 0.4981 0.5021; neighbours 6 O at 1.90–2.02 Å
Ni ×1 at 0.7515 0.5003 0.0005; neighbours 6 O at 1.87–1.96 Å
Ni ×1 at 0.7509 0.9995 0.5006; neighbours 6 O at 1.87–1.95 Å
Ni ×1 at 0.7498 0.4979 0.5018; neighbours 6 O at 1.98–2.05 Å
Ag ×1 at 0.2476 0.0023 0.9978; neighbours 6 O at 2.01–2.15 Å
Ag ×1 at 0.7526 0.0023 0.9976; neighbours 6 O at 2.00–2.16 Å
O ×1 at 0.5005 0.9702 0.0521; neighbours 2 Ag at 2.00 Å, 4 La at 2.41–3.25 Å
O ×1 at 0.5017 0.5494 0.9810; neighbours 2 Ni at 1.96–1.99 Å, 4 La at 2.43–3.21 Å
O ×1 at 0.5041 0.0401 0.4594; neighbours 2 Ni at 1.95–2.01 Å, 4 La at 2.41–3.20 Å
O ×1 at 0.4944 0.4689 0.5255; neighbours 2 Ni at 1.91–1.99 Å, 4 La at 2.43–2.98 Å
O ×1 at 0.9997 0.0438 0.9289; neighbours 2 Ag at 2.00 Å, 1 Sm at 2.33 Å, 2 La at 2.55–3.27 Å
O ×1 at 0.9984 0.4457 0.0190; neighbours 2 Ni at 1.95–1.97 Å, 1 Sm at 2.38 Å, 3 La at 2.46–3.21 Å
O ×1 at 0.9961 0.9570 0.5335; neighbours 2 Ni at 1.93–1.99 Å, 3 La at 2.38–3.13 Å, 1 Sm at 3.14 Å
O ×1 at 0.0050 0.5269 0.4796; neighbours 2 Ni at 1.90–1.98 Å, 3 La at 2.44–2.90 Å, 1 Sm at 2.86 Å
O ×1 at 0.2969 0.9641 0.7317; neighbours 1 Ni at 1.87 Å, 1 Ag at 2.14 Å, 3 La at 2.41–2.80 Å
O ×1 at 0.2170 0.5294 0.7546; neighbours 2 Ni at 1.96–2.01 Å, 3 La at 2.46–3.20 Å, 1 Sm at 2.51 Å
O ×1 at 0.2062 0.0321 0.2670; neighbours 1 Ni at 1.88 Å, 1 Ag at 2.15 Å, 4 La at 2.43–3.28 Å
O ×1 at 0.2761 0.4678 0.2482; neighbours 2 Ni at 1.97–2.02 Å, 4 La at 2.45–3.14 Å
O ×1 at 0.7020 0.9616 0.7313; neighbours 1 Ni at 1.87 Å, 1 Ag at 2.15 Å, 3 La at 2.40–2.78 Å
O ×1 at 0.7828 0.5294 0.7584; neighbours 2 Ni at 1.93–2.04 Å, 3 La at 2.45–3.21 Å, 1 Sm at 2.50 Å
O ×1 at 0.7958 0.0344 0.2673; neighbours 1 Ni at 1.88 Å, 1 Ag at 2.16 Å, 4 La at 2.41–3.31 Å
O ×1 at 0.7239 0.4679 0.2439; neighbours 2 Ni at 1.93–2.05 Å, 4 La at 2.45–3.15 Å
O ×1 at 0.2946 0.2675 0.9635; neighbours 1 Ni at 1.87 Å, 1 Ag at 2.11 Å, 3 La at 2.47–3.36 Å, 1 Sm at 2.78 Å
O ×1 at 0.2032 0.7350 0.0342; neighbours 1 Ni at 1.88 Å, 1 Ag at 2.13 Å, 4 La at 2.47–3.32 Å
O ×1 at 0.2103 0.2514 0.5406; neighbours 2 Ni at 1.97–2.01 Å, 1 Sm at 2.38 Å, 3 La at 2.60–3.32 Å
O ×1 at 0.2828 0.7462 0.4693; neighbours 2 Ni at 1.97–2.01 Å, 4 La at 2.44–3.19 Å
O ×1 at 0.7046 0.2678 0.9618; neighbours 1 Ni at 1.87 Å, 1 Ag at 2.12 Å, 3 La at 2.46–3.38 Å, 1 Sm at 2.77 Å
O ×1 at 0.7980 0.7347 0.0356; neighbours 1 Ni at 1.88 Å, 1 Ag at 2.13 Å, 4 La at 2.46–3.35 Å
O ×1 at 0.7896 0.2416 0.5420; neighbours 2 Ni at 1.94–2.04 Å, 1 Sm at 2.38 Å, 3 La at 2.62–3.32 Å
O ×1 at 0.7169 0.7560 0.4668; neighbours 2 Ni at 1.93–2.04 Å, 4 La at 2.43–3.21 Å
Volume 469.5 Å³ per formula unit, formation energy -2123 kcal/mol

---

### AgNi7La5Sm3O24
Space group P1 (No. 1), 40 atoms in the conventional cell
Cell: a = 7.678 Å, b = 7.694 Å, c = 7.704 Å, α = 90.63 °, β = 90.28 °, γ = 90.08 °
La ×1 at 0.7456 0.2359 0.7710; neighbours 12 O at 2.40–3.26 Å
La ×1 at 0.7504 0.7220 0.7612; neighbours 12 O at 2.39–3.40 Å
La ×1 at 0.7465 0.2266 0.2718; neighbours 12 O at 2.41–3.36 Å
La ×1 at 0.7482 0.7325 0.2749; neighbours 11 O at 2.39–3.32 Å
La ×1 at 0.2500 0.2749 0.2377; neighbours 12 O at 2.38–3.28 Å
Sm ×1 at 0.2509 0.2752 0.7211; neighbours 11 O at 2.31–3.28 Å
Sm ×1 at 0.2542 0.7822 0.7235; neighbours 11 O at 2.35–3.26 Å
Sm ×1 at 0.2531 0.7672 0.2177; neighbours 11 O at 2.34–3.26 Å
Ni ×1 at 0.0039 0.4996 0.9981; neighbours 6 O at 1.87–1.93 Å
Ni ×1 at 0.0043 0.9985 0.4996; neighbours 6 O at 1.87–1.93 Å
Ni ×1 at 0.0036 0.5026 0.4998; neighbours 6 O at 1.99–2.04 Å
Ni ×1 at 0.4960 0.9998 0.9988; neighbours 6 O at 1.85–1.92 Å
Ni ×1 at 0.4964 0.5012 0.9998; neighbours 6 O at 2.01–2.05 Å
Ni ×1 at 0.4967 0.0001 0.5004; neighbours 6 O at 2.00–2.03 Å
Ni ×1 at 0.4963 0.5027 0.5030; neighbours 6 O at 1.88–1.93 Å
Ag ×1 at 0.0001 0.9990 0.9961; neighbours 6 O at 2.07–2.12 Å
O ×1 at 0.7332 0.9665 0.9534; neighbours 1 Ni at 1.87 Å, 1 Ag at 2.09 Å, 4 La at 2.39–3.15 Å
O ×1 at 0.7584 0.5440 0.0258; neighbours 2 Ni at 1.93–2.05 Å, 4 La at 2.39–3.11 Å
O ×1 at 0.7579 0.0308 0.5338; neighbours 2 Ni at 1.93–2.03 Å, 4 La at 2.40–3.02 Å
O ×1 at 0.7423 0.4750 0.4686; neighbours 2 Ni at 1.92–2.03 Å, 4 La at 2.43–2.98 Å
O ×1 at 0.2628 0.0258 0.0523; neighbours 1 Ni at 1.85 Å, 1 Ag at 2.07 Å, 3 Sm at 2.38–3.21 Å, 1 La at 2.38 Å
O ×1 at 0.2425 0.4461 0.9687; neighbours 2 Ni at 1.89–2.01 Å, 3 Sm at 2.31–3.22 Å, 1 La at 2.47 Å
O ×1 at 0.2437 0.9532 0.4599; neighbours 2 Ni at 1.90–2.00 Å, 3 Sm at 2.34–3.17 Å, 1 La at 3.03 Å
O ×1 at 0.2569 0.5295 0.5485; neighbours 2 Ni at 1.88–1.99 Å, 3 Sm at 2.35–3.15 Å, 1 La at 3.08 Å
O ×1 at 0.0571 0.0401 0.7333; neighbours 1 Ni at 1.87 Å, 1 Ag at 2.10 Å, 2 Sm at 2.34–2.50 Å, 2 La at 2.84–3.40 Å
O ×1 at 0.9696 0.4557 0.7570; neighbours 2 Ni at 1.90–2.04 Å, 2 La at 2.41–2.65 Å, 1 Sm at 2.58 Å
O ×1 at 0.9625 0.9598 0.2634; neighbours 1 Ni at 1.87 Å, 1 Ag at 2.11 Å, 3 La at 2.40–3.28 Å, 1 Sm at 2.70 Å
O ×1 at 0.0430 0.5458 0.2417; neighbours 2 Ni at 1.93–2.04 Å, 1 Sm at 2.35 Å, 3 La at 2.62–3.36 Å
O ×1 at 0.4483 0.0393 0.7573; neighbours 2 Ni at 1.92–2.03 Å, 2 Sm at 2.38–2.49 Å, 2 La at 2.74–3.37 Å
O ×1 at 0.5306 0.4623 0.7438; neighbours 2 Ni at 1.90–2.01 Å, 2 La at 2.41–2.62 Å, 2 Sm at 2.59–3.26 Å
O ×1 at 0.5353 0.9617 0.2418; neighbours 2 Ni at 1.92–2.03 Å, 3 La at 2.42–3.26 Å, 1 Sm at 2.64 Å
O ×1 at 0.4579 0.5421 0.2589; neighbours 2 Ni at 1.93–2.04 Å, 1 Sm at 2.36 Å, 3 La at 2.60–3.29 Å
O ×1 at 0.9557 0.2661 0.0438; neighbours 1 Ni at 1.87 Å, 1 Ag at 2.11 Å, 3 La at 2.41–2.70 Å
O ×1 at 0.0565 0.7327 0.9525; neighbours 1 Ni at 1.88 Å, 1 Ag at 2.12 Å, 2 Sm at 2.37–2.55 Å, 1 La at 2.77 Å
O ×1 at 0.0378 0.2434 0.4660; neighbours 2 Ni at 1.92–2.03 Å, 3 La at 2.42–3.26 Å, 1 Sm at 2.56 Å
O ×1 at 0.9733 0.7576 0.5443; neighbours 2 Ni at 1.90–2.00 Å, 2 La at 2.42–2.70 Å, 1 Sm at 2.56 Å
O ×1 at 0.5375 0.2430 0.0360; neighbours 2 Ni at 1.92–2.03 Å, 3 La at 2.42–2.72 Å, 1 Sm at 3.28 Å
O ×1 at 0.4507 0.7571 0.9615; neighbours 2 Ni at 1.92–2.02 Å, 2 Sm at 2.38–2.50 Å, 2 La at 2.79–3.32 Å
O ×1 at 0.4626 0.2584 0.4717; neighbours 2 Ni at 1.91–2.02 Å, 3 La at 2.43–3.17 Å, 1 Sm at 2.52 Å
O ×1 at 0.5272 0.7443 0.5413; neighbours 2 Ni at 1.89–2.01 Å, 2 La at 2.41–2.67 Å, 2 Sm at 2.54–3.26 Å
Volume 455.1 Å³ per formula unit, formation energy -2207 kcal/mol

---

### AgLaO2
Space group R-3m (No. 166), 12 atoms in the conventional cell
Cell: a = 3.803 Å, c = 18.448 Å
La ×3 at 0.3333 0.6667 0.1667; neighbours 6 O at 2.43 Å
Ag ×3 at 0.6667 0.3333 0.3333; neighbours 2 O at 2.04 Å
O ×6 at 0.0000 0.0000 0.1103; neighbours 1 Ag at 2.04 Å, 3 La at 2.43 Å
Volume 77.0 Å³ per formula unit, formation energy -219 kcal/mol

---

### Ag2La2O5
Space group Cc (No. 9), 36 atoms in the conventional cell
Cell: a = 16.569 Å, b = 5.855 Å, c = 6.226 Å, β = 108.95 °
La ×4 at 0.6333 0.2553 0.3408; neighbours 6 O at 2.25–2.80 Å
La ×4 at 0.3633 0.7476 0.6858; neighbours 6 O at 2.26–2.75 Å
Ag ×4 at 0.7491 0.2487 0.0142; neighbours 6 O at 1.99–2.56 Å
Ag ×4 at 0.5053 0.2650 0.7262; neighbours 4 O at 2.26–2.45 Å
O ×4 at 0.2886 0.5910 0.3144; neighbours 2 Ag at 1.99–2.54 Å, 3 La at 2.42–2.80 Å
O ×4 at 0.7108 0.5949 0.2127; neighbours 2 Ag at 2.00–2.56 Å, 3 La at 2.42–2.75 Å
O ×4 at 0.6289 0.1293 0.9688; neighbours 2 Ag at 2.04–2.26 Å, 2 La at 2.40 Å
O ×4 at 0.3685 0.8697 0.0619; neighbours 2 Ag at 2.03–2.30 Å, 2 La at 2.38–2.42 Å
O ×4 at 0.5019 0.3534 0.3393; neighbours 2 La at 2.25 Å, 2 Ag at 2.35–2.45 Å
Volume 142.8 Å³ per formula unit, formation energy -415 kcal/mol

---

### AgLaO3
Space group R-3c (No. 167), 30 atoms in the conventional cell
Cell: a = 5.862 Å, c = 13.371 Å
La ×6 at 0.3333 0.6667 0.4167; neighbours 9 O at 2.39–2.85 Å
Ag ×6 at 0.3333 0.6667 0.6667; neighbours 6 O at 2.10 Å
O ×18 at 0.6667 0.7416 0.0833; neighbours 2 Ag at 2.10 Å, 3 La at 2.39–2.85 Å
Volume 66.3 Å³ per formula unit, formation energy -208 kcal/mol